Relaxed crystal structures (computed, from a machine-learned potential, ±0.05 eV per atom)

Nd2SbO2
Space group I4/mmm (No. 139), 10 atoms in the conventional cell
Cell: a = 3.927 Å, c = 13.425 Å
Nd ×4 at 0.5000 0.5000 0.3389; neighbours 4 O at 2.30 Å, 4 Sb at 3.52 Å
Sb ×2 at 0.0000 0.0000 0.5000; neighbours 8 Nd at 3.52 Å
O ×4 at 0.0000 0.5000 0.2500; neighbours 4 Nd at 2.30 Å
Volume 103.5 Å³ per formula unit, formation energy -14.65 eV per formula unit

---

La2PdGa12
Space group P4/nbm (No. 125), 30 atoms in the conventional cell, origin choice 2
Cell: a = 6.099 Å, c = 15.500 Å
La ×4 at 0.7500 0.2500 0.7541; neighbours 16 Ga at 3.20–3.99 Å, 1 Pd at 3.81 Å, 4 La at 4.31 Å
Ga ×8 at 0.9995 0.0005 0.9127; neighbours 2 Pd at 2.54 Å, 7 Ga at 2.62–3.05 Å, 2 La at 3.27 Å
Ga ×8 at 0.0739 0.5739 0.4296; neighbours 4 Ga at 2.53–3.04 Å, 2 La at 3.23–3.99 Å
Ga ×4 at 0.7500 0.7500 0.6574; neighbours 5 Ga at 2.46–2.62 Å, 4 La at 3.40 Å
Ga ×4 at 0.7500 0.7500 0.8162; neighbours 5 Ga at 2.46–2.62 Å, 4 La at 3.20 Å
Pd ×2 at 0.7500 0.2500 0.0000; neighbours 8 Ga at 2.54 Å, 2 La at 3.81 Å
Volume 288.3 Å³ per formula unit, formation energy -7.97 eV per formula unit
Same arrangement of atoms: La2NiGa12

---

Ag3Hf2F14
Space group C2/m (No. 12), 38 atoms in the conventional cell
Cell: a = 9.290 Å, b = 6.674 Å, c = 9.066 Å, β = 91.50 °
Hf ×4 at 0.4088 0.0000 0.7828; neighbours 7 F at 1.94–2.12 Å
Ag ×2 at 0.0000 0.0000 0.0000; neighbours 6 F at 2.07–2.38 Å
Ag ×4 at 0.1882 0.0000 0.3976; neighbours 6 F at 2.00–2.61 Å
F ×8 at 0.5604 0.2957 0.1611; neighbours 1 Hf at 2.06 Å, 1 Ag at 2.07 Å
F ×8 at 0.6726 0.1803 0.3866; neighbours 1 Hf at 2.08 Å, 2 Ag at 2.14–2.61 Å
F ×2 at 0.5000 0.0000 0.0000; neighbours 2 Hf at 2.12 Å
F ×2 at 0.0000 0.0000 0.5000; neighbours 2 Ag at 2.00 Å
F ×4 at 0.3879 0.0000 0.2950; neighbours 1 Hf at 2.03 Å, 1 Ag at 2.10 Å
F ×4 at 0.7751 0.0000 0.1207; neighbours 1 Hf at 1.94 Å, 1 Ag at 2.38 Å
Volume 280.9 Å³ per formula unit, formation energy -50.08 eV per formula unit

---

MgLaCrTiO6
Space group Pc (No. 7), 20 atoms in the conventional cell
Cell: a = 5.294 Å, b = 5.436 Å, c = 9.223 Å, β = 124.95 °
La ×2 at 0.2433 0.2838 0.2506; neighbours 12 O at 2.33–3.17 Å
Mg ×2 at 0.7793 0.8013 0.2533; neighbours 6 O at 2.14–2.34 Å
Ti ×2 at 0.4998 0.2446 0.9988; neighbours 6 O at 1.91–2.00 Å
Cr ×2 at 0.0008 0.2505 0.5010; neighbours 6 O at 1.95–2.02 Å
O ×2 at 0.6744 0.7897 0.7478; neighbours 1 Ti at 1.93 Å, 1 Cr at 1.97 Å, 1 Mg at 2.29 Å, 2 La at 2.33–3.02 Å
O ×2 at 0.8173 0.0207 0.0486; neighbours 1 Ti at 1.91 Å, 1 Cr at 1.95 Å, 1 Mg at 2.34 Å, 2 La at 2.41–3.16 Å
O ×2 at 0.2147 0.0158 0.4462; neighbours 1 Ti at 1.92 Å, 1 Cr at 1.95 Å, 1 Mg at 2.27 Å, 2 La at 2.39–3.17 Å
O ×2 at 0.7488 0.5482 0.0573; neighbours 1 Ti at 1.98 Å, 1 Cr at 2.01 Å, 1 Mg at 2.20 Å, 2 La at 2.60–2.71 Å
O ×2 at 0.1415 0.5517 0.4440; neighbours 1 Cr at 1.99 Å, 1 Ti at 2.00 Å, 1 Mg at 2.18 Å, 2 La at 2.59–2.71 Å
O ×2 at 0.3801 0.2665 0.7524; neighbours 1 Ti at 1.98 Å, 1 Cr at 2.02 Å, 1 Mg at 2.14 Å, 2 La at 2.55–3.08 Å
Volume 108.8 Å³ per formula unit, formation energy -31.34 eV per formula unit

---

MnN2Cl4
Space group Imm2 (No. 44), 14 atoms in the conventional cell
Cell: a = 4.687 Å, b = 4.693 Å, c = 16.102 Å
Mn ×2 at 0.5000 0.0000 0.4924; neighbours 6 Cl at 2.15–2.36 Å
N ×2 at 0.5000 0.0000 0.1673
N ×2 at 0.0000 0.5000 0.3326
Cl ×2 at 0.5000 0.0000 0.3587; neighbours 1 Mn at 2.15 Å
Cl ×2 at 0.0000 0.5000 0.1321; neighbours 1 Mn at 2.25 Å
Cl ×2 at 0.0000 0.0000 0.0068; neighbours 2 Mn at 2.36 Å
Cl ×2 at 0.5000 0.5000 0.0093; neighbours 2 Mn at 2.36 Å
Volume 177.1 Å³ per formula unit, formation energy 6.31 eV per formula unit

---

Lu2CuSb3
Space group R3m (No. 160), 18 atoms in the conventional cell
Cell: a = 4.078 Å, c = 33.372 Å
Lu ×3 at 0.6667 0.3333 0.4399; neighbours 1 Cu at 2.94 Å, 6 Sb at 3.01–3.06 Å, 7 Lu at 3.73–4.08 Å
Lu ×3 at 0.0000 0.0000 0.2184; neighbours 6 Sb at 3.00–3.06 Å, 7 Lu at 3.73–4.08 Å
Cu ×3 at 0.6667 0.3333 0.3519; neighbours 4 Sb at 2.50–2.55 Å, 1 Lu at 2.94 Å
Sb ×3 at 0.6667 0.3333 0.2770; neighbours 1 Cu at 2.50 Å, 3 Lu at 3.06 Å
Sb ×3 at 0.3333 0.6667 0.3815; neighbours 3 Cu at 2.55 Å, 3 Lu at 3.06 Å
Sb ×3 at 0.0000 0.0000 0.4958; neighbours 6 Lu at 3.00 Å
Volume 160.2 Å³ per formula unit, formation energy -3.53 eV per formula unit